Crystal structures (calculated, from a machine-learned potential, ±5 kJ/mol per atom)

C10H31NSi6
Space group Cc (No. 9), 192 atoms in the conventional cell
Cell: a = 17.553 Å, b = 7.341 Å, c = 16.159 Å, β = 107.76 °
Si ×4 at 0.5071 0.4189 0.8427
Si ×4 at 0.9928 0.9231 0.6565
Si ×4 at 0.6254 0.5830 0.8569
Si ×4 at 0.8714 0.0711 0.6429
Si ×4 at 0.6055 0.6157 0.7066
Si ×4 at 0.8917 0.1016 0.7929
H ×4 at 0.5337 0.1762 0.7566
H ×4 at 0.5590 0.1702 0.9494
H ×4 at 0.9459 0.6717 0.5505
H ×4 at 0.5156 0.3446 0.9952
H ×4 at 0.9858 0.8522 0.5042
H ×4 at 0.9537 0.6860 0.9226
H ×4 at 0.5507 0.1987 0.5762
H ×4 at 0.7217 0.4058 0.9753
H ×4 at 0.7793 0.8952 0.5212
H ×4 at 0.7059 0.2980 0.8740
H ×4 at 0.8008 0.7738 0.6198
H ×4 at 0.7696 0.4892 0.9015
H ×4 at 0.7306 0.9538 0.5983
H ×4 at 0.6914 0.8788 0.9126
H ×4 at 0.7970 0.3525 0.5813
H ×4 at 0.5865 0.8935 0.8917
H ×4 at 0.9009 0.3944 0.6146
H ×4 at 0.6460 0.7838 0.9864
H ×4 at 0.8555 0.2777 0.5162
H ×4 at 0.7472 0.5892 0.7033
H ×4 at 0.7528 0.0719 0.8024
H ×4 at 0.7002 0.3739 0.6910
H ×4 at 0.7997 0.8564 0.8119
H ×4 at 0.6785 0.5271 0.6025
H ×4 at 0.8242 0.0081 0.9012
H ×4 at 0.5787 0.8796 0.6034
H ×4 at 0.9273 0.3654 0.8959
H ×4 at 0.5379 0.9170 0.6888
H ×4 at 0.9478 0.4159 0.7979
H ×4 at 0.6420 0.9436 0.7072
H ×4 at 0.8486 0.4203 0.8010
C ×4 at 0.5088 0.2652 0.9362
C ×4 at 0.9942 0.7718 0.5632
C ×4 at 0.7141 0.4302 0.9066
C ×4 at 0.7873 0.9087 0.5906
C ×4 at 0.6387 0.8060 0.9176
C ×4 at 0.8548 0.2950 0.5832
C ×4 at 0.6911 0.5176 0.6729
C ×4 at 0.8092 0.9997 0.8305
C ×4 at 0.5897 0.8624 0.6731
C ×4 at 0.9056 0.3486 0.8255
N ×4 at 0.9980 0.7877 0.7486
Volume 495.8 Å³ per formula unit, formation energy -859 kJ/mol

Li4Co3Sn5O16
Space group P1 (No. 1), 56 atoms in the conventional cell
Cell: a = 5.957 Å, b = 9.616 Å, c = 10.401 Å, α = 89.98 °, β = 89.52 °, γ = 89.23 °
Li ×1 at 0.4925 0.1118 0.8345
Li ×1 at 0.9894 0.1139 0.3321
Li ×1 at 0.0302 0.0124 0.9897
Li ×1 at 0.5353 0.0139 0.4881
Li ×1 at 0.0168 0.4999 0.9946
Li ×1 at 0.5243 0.5018 0.4990
Li ×1 at 0.4912 0.5922 0.1635
Li ×1 at 0.9999 0.5925 0.6680
Co ×1 at 0.7548 0.7856 0.4156
Co ×1 at 0.7593 0.2870 0.5904
Co ×1 at 0.4991 0.2889 0.3318
Co ×1 at 0.2510 0.7825 0.9136
Co ×1 at 0.2524 0.2851 0.0821
Co ×1 at 0.0003 0.2852 0.8307
Sn ×1 at 0.5010 0.7842 0.6687
Sn ×1 at 0.9919 0.7867 0.1697
Sn ×1 at 0.4981 0.5004 0.8358
Sn ×1 at 0.9942 0.5015 0.3381
Sn ×1 at 0.7414 0.7845 0.9158
Sn ×1 at 0.2458 0.7862 0.4162
Sn ×1 at 0.7454 0.2848 0.0840
Sn ×1 at 0.2517 0.2872 0.5875
Sn ×1 at 0.4835 0.0181 0.1691
Sn ×1 at 0.9871 0.0164 0.6702
O ×1 at 0.5152 0.4024 0.6623
O ×1 at 0.0038 0.4036 0.1613
O ×1 at 0.7314 0.6552 0.7572
O ×1 at 0.2214 0.6552 0.2599
O ×1 at 0.5027 0.9020 0.8287
O ×1 at 0.9848 0.8959 0.3384
O ×1 at 0.9930 0.6839 0.0035
O ×1 at 0.5149 0.6886 0.4948
O ×1 at 0.0109 0.1941 0.9942
O ×1 at 0.5183 0.1924 0.5107
O ×1 at 0.7699 0.4010 0.9147
O ×1 at 0.2578 0.4145 0.4285
O ×1 at 0.2805 0.6497 0.7504
O ×1 at 0.7674 0.6629 0.2691
O ×1 at 0.5030 0.6505 0.9819
O ×1 at 0.9858 0.6666 0.4833
O ×1 at 0.7473 0.9059 0.0800
O ×1 at 0.2559 0.9076 0.5808
O ×1 at 0.2412 0.3925 0.9173
O ×1 at 0.7545 0.3966 0.4280
O ×1 at 0.4827 0.1620 0.0153
O ×1 at 0.9903 0.1625 0.5210
O ×1 at 0.7251 0.1499 0.2360
O ×1 at 0.2134 0.1602 0.7489
O ×1 at 0.4847 0.3930 0.1572
O ×1 at 0.9915 0.3885 0.6741
O ×1 at 0.2396 0.9012 0.0870
O ×1 at 0.7464 0.8995 0.5752
O ×1 at 0.2586 0.1660 0.2333
O ×1 at 0.7757 0.1736 0.7437
O ×1 at 0.5040 0.9002 0.3390
O ×1 at 0.9910 0.9037 0.8352
Volume 297.9 Å³ per formula unit, formation energy -5083 kJ/mol

MnNCl3
Space group P1 (No. 1), 20 atoms in the conventional cell
Cell: a = 6.652 Å, b = 6.661 Å, c = 10.447 Å, α = 90.91 °, β = 90.96 °, γ = 99.24 °
Mn ×1 at 0.4939 0.0031 0.5430
Mn ×1 at 0.0370 0.4702 0.5135
Mn ×1 at 0.5304 0.9619 0.9866
Mn ×1 at 0.9970 0.5050 0.9567
N ×1 at 0.0282 0.9727 0.2501
N ×1 at 0.9819 0.0237 0.7504
N ×1 at 0.5543 0.4435 0.2500
N ×1 at 0.4321 0.5691 0.7499
Cl ×1 at 0.4933 0.9197 0.1908
Cl ×1 at 0.9292 0.4640 0.7202
Cl ×1 at 0.5384 0.0685 0.7797
Cl ×1 at 0.0794 0.5071 0.3093
Cl ×1 at 0.3339 0.2800 0.5260
Cl ×1 at 0.2643 0.3654 0.9948
Cl ×1 at 0.6327 0.7360 0.5035
Cl ×1 at 0.7204 0.6653 0.9754
Cl ×1 at 0.1688 0.8136 0.5456
Cl ×1 at 0.7880 0.1898 0.4588
Cl ×1 at 0.1870 0.8296 0.9543
Cl ×1 at 0.8100 0.2118 0.0416
Volume 114.2 Å³ per formula unit, formation energy 50 kJ/mol

* * *

Crystal structures (±0.07 eV per atom)

### MgPr2Cr2O8
Space group C2 (No. 5), 26 atoms in the conventional cell
Cell: a = 6.463 Å, b = 10.434 Å, c = 6.234 Å, β = 120.32 °
Pr ×2 at 0.0000 0.5981 0.5000; neighbours 8 O at 2.33–2.58 Å
Pr ×2 at 0.5000 0.8737 0.0000; neighbours 8 O at 2.40–2.55 Å
Mg ×2 at 0.0000 0.8880 0.5000; neighbours 4 O at 1.97 Å
Cr ×2 at 0.0000 0.8720 0.0000; neighbours 4 O at 1.75–1.79 Å
Cr ×2 at 0.5000 0.6465 0.5000; neighbours 4 O at 1.73–1.84 Å
O ×4 at 0.7382 0.5258 0.6558; neighbours 1 Cr at 1.84 Å, 1 Mg at 1.97 Å, 2 Pr at 2.46–2.51 Å
O ×4 at 0.7647 0.4604 0.1707; neighbours 1 Cr at 1.75 Å, 2 Pr at 2.33–2.43 Å
O ×4 at 0.0736 0.7875 0.7970; neighbours 1 Cr at 1.79 Å, 1 Mg at 1.97 Å, 2 Pr at 2.55–2.58 Å
O ×4 at 0.6134 0.7296 0.3410; neighbours 1 Cr at 1.73 Å, 2 Pr at 2.40–2.57 Å
Volume 181.4 Å³ per formula unit, formation energy -36.22 eV per formula unit

### Th3B
Space group Pm-3m (No. 221), 4 atoms in the conventional cell
Cell: a = 4.652 Å
Th ×3 at 0.0000 0.5000 0.5000; neighbours 14 Th at 3.29–4.65 Å, 4 B at 3.29 Å
B ×1 at 0.0000 0.0000 0.0000; neighbours 12 Th at 3.29 Å
Volume 100.7 Å³ per formula unit, formation energy 2.24 eV per formula unit
Same arrangement of atoms: Pa3Te, La3In, Pr3Ga, Rb3Pt

### FeRu2Al
Space group Fm-3m (No. 225), 16 atoms in the conventional cell
Cell: a = 5.932 Å
Al ×4 at 0.5000 0.5000 0.0000; neighbours 8 Ru at 2.57 Å, 6 Fe at 2.97 Å
Fe ×4 at 0.5000 0.5000 0.5000; neighbours 8 Ru at 2.57 Å, 6 Al at 2.97 Å
Ru ×8 at 0.7500 0.7500 0.7500; neighbours 4 Fe at 2.57 Å, 4 Al at 2.57 Å, 6 Ru at 2.97 Å
Volume 52.2 Å³ per formula unit, formation energy -1.19 eV per formula unit
Same arrangement of atoms: LiPd2Cu, MnOs2Si, YbErPd2, Ta2VOs